Crystal structures (computed, from a machine-learned potential, ±0.7 kcal/mol per atom)

### Tb7RhBr12
Space group R-3 (No. 148), 60 atoms in the conventional cell
Cell: a = 14.561 Å, c = 9.999 Å
Tb ×18; neighbours 5 Br at 2.90–2.98 Å
Tb ×3; neighbours 6 Br at 2.85 Å
Rh ×3
Br ×18; neighbours 3 Tb at 2.90–2.98 Å
Br ×18; neighbours 3 Tb at 2.85–2.97 Å
Volume 612.0 Å³ per formula unit, formation energy -835 kcal/mol

### RhTe6Br3
Space group R-3c (No. 167), 60 atoms in the conventional cell
Cell: a = 14.549 Å, c = 9.719 Å
Te ×36; neighbours 1 Rh at 2.67 Å, 1 Br at 2.90 Å
Rh ×6; neighbours 6 Te at 2.67 Å
Br ×18; neighbours 2 Te at 2.90 Å
Volume 297.0 Å³ per formula unit, formation energy -75 kcal/mol

### RuBr3
Space group P-62m (No. 189), 8 atoms in the conventional cell
Cell: a = 6.428 Å, c = 5.823 Å
Ru ×2; neighbours 6 Br at 2.46–2.51 Å, 1 Ru at 2.67 Å
Br ×3; neighbours 2 Ru at 2.46 Å
Br ×3; neighbours 2 Ru at 2.51 Å
Volume 104.2 Å³ per formula unit, formation energy -33 kcal/mol

### RuTe6Br8
Space group P2_1/c (No. 14), 60 atoms in the conventional cell
Cell: a = 9.330 Å, b = 16.372 Å, c = 14.122 Å, β = 119.87 °
Te ×4; neighbours 1 Ru at 2.65 Å, 2 Te at 2.80 Å
Te ×4; neighbours 1 Ru at 2.66 Å, 2 Te at 2.81–2.85 Å
Te ×4; neighbours 1 Ru at 2.67 Å, 2 Te at 2.80–2.85 Å, 1 Br at 3.03 Å
Te ×4; neighbours 4 Br at 2.53–3.08 Å, 1 Ru at 2.62 Å
Te ×4; neighbours 3 Br at 2.51–2.77 Å, 1 Ru at 2.63 Å
Te ×4; neighbours 3 Br at 2.54–2.73 Å, 1 Ru at 2.61 Å
Ru ×4; neighbours 6 Te at 2.61–2.67 Å
Br ×4; neighbours 1 Te at 2.60 Å
Br ×4; neighbours 1 Te at 2.53 Å
Br ×4; neighbours 2 Te at 2.77–2.98 Å
Br ×4; neighbours 1 Te at 2.51 Å
Br ×4; neighbours 2 Te at 2.70–3.03 Å
Br ×4; neighbours 1 Te at 2.70 Å
Br ×4; neighbours 1 Te at 2.54 Å
Br ×4; neighbours 2 Te at 2.73–3.08 Å
Volume 467.7 Å³ per formula unit, formation energy -113 kcal/mol

### S3Br
Space group P-1 (No. 2), 4 atoms in the conventional cell
Cell: a = 3.534 Å, b = 3.834 Å, c = 7.126 Å, α = 100.25 °, β = 103.50 °, γ = 90.37 °
S ×2; neighbours 2 S at 1.95–2.34 Å
S ×1; neighbours 4 Br at 2.60–2.62 Å
Br ×1; neighbours 4 S at 2.60–2.62 Å
Volume 92.3 Å³ per formula unit, formation energy 49 kcal/mol

### SbSBr
Space group Pna2_1 (No. 33), 12 atoms in the conventional cell
Cell: a = 8.183 Å, b = 9.678 Å, c = 3.918 Å
Sb ×4; neighbours 3 S at 2.48–2.66 Å, 2 Br at 2.91–2.93 Å
S ×4; neighbours 3 Sb at 2.48–2.66 Å
Br ×4; neighbours 2 Sb at 2.91–2.93 Å
Volume 77.6 Å³ per formula unit, formation energy -34 kcal/mol

Crystal structures (±0.03 eV/atom)

SmSBr
Space group P2_1/c (No. 14), 12 atoms in the conventional cell
Cell: a = 6.858 Å, b = 6.955 Å, c = 6.806 Å, β = 99.65 °
Sm ×4 at 0.1825 0.0366 0.2915
S ×4 at 0.9447 0.2602 0.4918
Br ×4 at 0.4154 0.3843 0.2130
Volume 80.0 Å³ per formula unit, formation energy -2.287 eV/atom

Sn7S2Br10
Space group P1 (No. 1), 19 atoms in the conventional cell
Cell: a = 7.040 Å, b = 9.189 Å, c = 10.491 Å, α = 115.58 °, β = 91.94 °, γ = 91.59 °
Sn ×1 at 0.4032 0.4541 0.7335
Sn ×1 at 0.0569 0.1524 0.7023
Sn ×1 at 0.1873 0.8643 0.9257
Sn ×1 at 0.0997 0.2936 0.4136
Sn ×1 at 0.5295 0.8544 0.6519
Sn ×1 at 0.5860 0.8586 0.2843
Sn ×1 at 0.4888 0.3462 0.0645
S ×1 at 0.5133 0.7442 0.8399
S ×1 at 0.3361 0.0907 0.8451
Br ×1 at 0.8907 0.9097 0.1785
Br ×1 at 0.7204 0.4406 0.9124
Br ×1 at 0.0032 0.5585 0.6626
Br ×1 at 0.8346 0.0342 0.8473
Br ×1 at 0.6600 0.1276 0.5251
Br ×1 at 0.9665 0.3793 0.2257
Br ×1 at 0.1214 0.8625 0.5016
Br ×1 at 0.3959 0.0534 0.1906
Br ×1 at 0.4368 0.4724 0.4472
Br ×1 at 0.2317 0.5359 0.0048
Volume 611.0 Å³ per formula unit, formation energy -0.696 eV/atom